Relaxed crystal structures (computed, machine-learned potential, ±0.05 eV/atom)

### Co4CuNiS8
Space group F-43m (No. 216), 56 atoms in the conventional cell
Cell: a = 9.386 Å
Co ×16; neighbours 6 S at 2.24–2.26 Å
Cu ×4; neighbours 4 S at 2.23 Å
Ni ×4; neighbours 4 S at 2.19 Å
S ×16; neighbours 1 Cu at 2.23 Å, 3 Co at 2.24 Å
S ×16; neighbours 1 Ni at 2.19 Å, 3 Co at 2.26 Å
Volume 206.7 Å³ per formula unit, formation energy -0.521 eV/atom
Same arrangement of atoms: CuCr4GaSe8, LiCr4GaS8, CuAlCr4Se8, MgZnCo4S8

---

### Cr2PO5
Space group Pnma (No. 62), 32 atoms in the conventional cell
Cell: a = 7.337 Å, b = 6.434 Å, c = 7.297 Å
Cr ×4; neighbours 6 O at 2.03–2.33 Å
Cr ×4; neighbours 6 O at 1.92–2.04 Å
P ×4; neighbours 4 O at 1.51–1.54 Å
O ×4; neighbours 1 P at 1.51 Å, 1 Cr at 1.92 Å
O ×4; neighbours 4 Cr at 1.96–2.04 Å
O ×8; neighbours 1 P at 1.54 Å, 2 Cr at 2.01–2.08 Å
O ×4; neighbours 1 P at 1.53 Å, 3 Cr at 2.03–2.33 Å
Volume 86.1 Å³ per formula unit, formation energy -2.356 eV/atom

---

### TmFeGe2O7
Space group C2/m (No. 12), 44 atoms in the conventional cell
Cell: a = 10.700 Å, b = 8.450 Å, c = 6.640 Å, β = 117.56 °
Tm ×4; neighbours 8 O at 2.19–3.03 Å
Fe ×4; neighbours 6 O at 1.97–2.12 Å
Ge ×4; neighbours 4 O at 1.75 Å
Ge ×4; neighbours 4 O at 1.72–1.79 Å
O ×8; neighbours 1 Ge at 1.75 Å, 1 Fe at 1.99 Å, 1 Tm at 2.38 Å
O ×4; neighbours 1 Ge at 1.76 Å, 2 Fe at 2.12 Å
O ×4; neighbours 1 Ge at 1.72 Å, 2 Tm at 2.20 Å
O ×8; neighbours 1 Ge at 1.74 Å, 1 Fe at 1.97 Å, 1 Tm at 2.19 Å
O ×4; neighbours 2 Ge at 1.76–1.79 Å, 2 Tm at 3.03 Å
Volume 133.1 Å³ per formula unit, formation energy -2.408 eV/atom

---

### YRh2Pb
Space group Amm2 (No. 38), 8 atoms in the conventional cell
Cell: a = 4.168 Å, b = 3.639 Å, c = 10.069 Å
Y ×2; neighbours 7 Rh at 2.75–2.92 Å, 6 Pb at 3.51–3.55 Å, 4 Y at 3.64–4.17 Å
Rh ×2; neighbours 2 Rh at 2.71 Å, 3 Pb at 2.72–2.94 Å, 4 Y at 2.82 Å
Rh ×2; neighbours 2 Rh at 2.71 Å, 3 Y at 2.75–2.92 Å, 4 Pb at 2.83 Å
Pb ×2; neighbours 7 Rh at 2.72–2.94 Å, 6 Y at 3.51–3.55 Å, 2 Pb at 3.64 Å
Volume 76.4 Å³ per formula unit, formation energy -0.535 eV/atom

---

### Na2Er2B2O7
Space group P2_1/c (No. 14), 52 atoms in the conventional cell
Cell: a = 10.499 Å, b = 6.175 Å, c = 10.139 Å, β = 117.69 °
Na ×4; neighbours 7 O at 2.29–3.05 Å
Na ×4; neighbours 7 O at 2.31–2.95 Å
Er ×4; neighbours 8 O at 2.23–2.47 Å
Er ×4; neighbours 9 O at 2.23–3.13 Å
B ×4; neighbours 3 O at 1.35–1.39 Å
B ×4; neighbours 3 O at 1.36–1.41 Å
O ×4; neighbours 1 B at 1.39 Å, 3 Er at 2.34–2.58 Å, 1 Na at 2.48 Å
O ×4; neighbours 1 B at 1.36 Å, 4 Na at 2.33–2.86 Å, 1 Er at 2.46 Å
O ×4; neighbours 1 B at 1.35 Å, 4 Na at 2.29–2.95 Å, 1 Er at 2.41 Å
O ×4; neighbours 1 B at 1.41 Å, 4 Er at 2.29–3.13 Å
O ×4; neighbours 1 B at 1.36 Å, 1 Er at 2.38 Å, 4 Na at 2.45–2.59 Å
O ×4; neighbours 1 B at 1.38 Å, 3 Er at 2.34–2.47 Å, 1 Na at 3.05 Å
O ×4; neighbours 4 Er at 2.23–2.31 Å
Volume 145.5 Å³ per formula unit, formation energy -3.123 eV/atom

---

### Rb2AgInBr6
Space group Fm-3m (No. 225), 40 atoms in the conventional cell
Cell: a = 10.835 Å
Rb ×8; neighbours 12 Br at 3.83 Å
In ×4; neighbours 6 Br at 2.64 Å
Ag ×4; neighbours 6 Br at 2.77 Å
Br ×24; neighbours 1 In at 2.64 Å, 1 Ag at 2.77 Å, 4 Rb at 3.83 Å
Volume 318.0 Å³ per formula unit, formation energy -1.306 eV/atom
Same arrangement of atoms: Ca2VSbO6, Rb2LiNdF6, MgY2GeO6, K2LiBiCl6

Relaxed crystal structures (±0.05 eV per atom)

LaYRh6B4
Space group Pmmm (No. 47), 12 atoms in the conventional cell
Cell: a = 3.113 Å, b = 5.421 Å, c = 9.383 Å
La ×1 at 0.0000 0.5000 0.0000; neighbours 2 La at 3.11 Å, 12 Rh at 3.13–3.17 Å, 6 B at 3.14 Å
Y ×1 at 0.0000 0.0000 0.5000; neighbours 12 Rh at 3.08–3.13 Å, 6 B at 3.11 Å, 2 Y at 3.11 Å
B ×2 at 0.0000 0.5000 0.3346; neighbours 6 Rh at 2.20 Å, 2 Y at 3.12 Å, 1 La at 3.14 Å
B ×2 at 0.0000 0.0000 0.8317; neighbours 6 Rh at 2.21 Å, 1 Y at 3.11 Å, 2 La at 3.14 Å
Rh ×1 at 0.5000 0.5000 0.5000; neighbours 4 B at 2.20 Å, 6 Rh at 2.68–3.11 Å, 4 Y at 3.13 Å
Rh ×1 at 0.5000 0.0000 0.0000; neighbours 4 B at 2.22 Å, 6 Rh at 2.74–3.11 Å, 4 La at 3.13 Å
Rh ×4 at 0.5000 0.7530 0.2548; neighbours 4 B at 2.21 Å, 6 Rh at 2.68–3.11 Å, 2 Y at 3.08 Å, 2 La at 3.17 Å
Volume 158.3 Å³ per formula unit, formation energy -8.27 eV per formula unit

Dy3Y
Space group Pm-3m (No. 221), 4 atoms in the conventional cell
Cell: a = 4.982 Å
Dy ×3 at 0.5000 0.5000 0.0000; neighbours 8 Dy at 3.52 Å, 4 Y at 3.52 Å
Y ×1 at 0.0000 0.0000 0.0000; neighbours 12 Dy at 3.52 Å
Volume 123.7 Å³ per formula unit, formation energy 0.18 eV per formula unit

Mg6CuHfO8
Space group P4/mmm (No. 123), 16 atoms in the conventional cell
Cell: a = 4.235 Å, c = 8.763 Å
Hf ×1 at 0.5000 0.5000 0.0000; neighbours 6 O at 2.12–2.24 Å
Mg ×1 at 0.0000 0.0000 0.5000; neighbours 6 O at 2.02–2.12 Å
Mg ×1 at 0.5000 0.5000 0.5000; neighbours 6 O at 2.12–2.14 Å
Mg ×4 at 0.5000 0.0000 0.7400; neighbours 6 O at 2.10–2.28 Å
Cu ×1 at 0.0000 0.0000 0.0000; neighbours 6 O at 2.12–2.36 Å
O ×2 at 0.0000 0.0000 0.7311; neighbours 5 Mg at 2.02–2.12 Å, 1 Cu at 2.36 Å
O ×2 at 0.5000 0.5000 0.7439; neighbours 5 Mg at 2.12–2.14 Å, 1 Hf at 2.24 Å
O ×2 at 0.5000 0.0000 0.0000; neighbours 2 Hf at 2.12 Å, 2 Cu at 2.12 Å, 2 Mg at 2.28 Å
O ×2 at 0.5000 0.0000 0.5000; neighbours 6 Mg at 2.10 Å
Volume 157.2 Å³ per formula unit, formation energy -43.73 eV per formula unit

AgIn2Se3I
Space group Cm (No. 8), 14 atoms in the conventional cell
Cell: a = 13.775 Å, b = 4.104 Å, c = 7.489 Å, β = 99.96 °
In ×2 at 0.9342 0.5000 0.8286; neighbours 3 Se at 2.55–2.62 Å, 1 I at 2.72 Å
In ×2 at 0.6909 0.5000 0.0621; neighbours 4 Se at 2.56–2.63 Å
Ag ×2 at 0.6927 0.0000 0.5324; neighbours 3 Se at 2.57–2.65 Å, 1 I at 2.83 Å
Se ×2 at 0.9978 0.0000 0.0322; neighbours 3 In at 2.62 Å
Se ×2 at 0.7657 0.0000 0.2388; neighbours 2 In at 2.56 Å, 1 Ag at 2.57 Å
Se ×2 at 0.7466 0.5000 0.7506; neighbours 2 In at 2.55–2.58 Å, 2 Ag at 2.65 Å
I ×2 at 0.9845 0.5000 0.4928; neighbours 1 In at 2.72 Å, 1 Ag at 2.83 Å
Volume 208.5 Å³ per formula unit, formation energy -3.97 eV per formula unit

Cs3Cu3Cl8O
Space group P2_1/c (No. 14), 60 atoms in the conventional cell
Cell: a = 13.515 Å, b = 9.664 Å, c = 13.224 Å, β = 114.30 °
Cs ×4 at 0.1802 0.1044 0.0656; neighbours 10 Cl at 3.34–4.31 Å
Cs ×4 at 0.9378 0.1174 0.3013; neighbours 11 Cl at 3.34–4.51 Å
Cs ×4 at 0.4246 0.4004 0.3058; neighbours 11 Cl at 3.43–4.16 Å
Cu ×4 at 0.2732 0.1115 0.4076; neighbours 1 O at 1.92 Å, 5 Cl at 2.25–2.77 Å
Cu ×4 at 0.2274 0.8453 0.4869; neighbours 1 O at 1.92 Å, 5 Cl at 2.23–2.91 Å
Cu ×4 at 0.3633 0.8468 0.3626; neighbours 1 O at 1.84 Å, 4 Cl at 2.18–2.90 Å
Cl ×4 at 0.1428 0.9524 0.2741; neighbours 3 Cu at 2.45–2.90 Å, 3 Cs at 3.34–3.43 Å
Cl ×4 at 0.4099 0.0385 0.3072; neighbours 2 Cu at 2.18–2.77 Å, 3 Cs at 3.43–3.50 Å
Cl ×4 at 0.1771 0.2936 0.3115; neighbours 1 Cu at 2.25 Å, 5 Cs at 3.49–3.75 Å
Cl ×4 at 0.3568 0.7661 0.7157; neighbours 2 Cu at 2.20–2.91 Å, 4 Cs at 3.43–4.31 Å
Cl ×4 at 0.3180 0.6631 0.4334; neighbours 2 Cu at 2.21–2.41 Å, 4 Cs at 3.60–3.99 Å
Cl ×4 at 0.4037 0.2463 0.5390; neighbours 1 Cu at 2.30 Å, 4 Cs at 3.49–4.16 Å
Cl ×4 at 0.0844 0.7169 0.4718; neighbours 1 Cu at 2.23 Å, 5 Cs at 3.40–4.51 Å
Cl ×4 at 0.1793 0.0434 0.5495; neighbours 2 Cu at 2.28–2.74 Å, 4 Cs at 3.37–3.68 Å
O ×4 at 0.3456 0.9423 0.4746; neighbours 3 Cu at 1.84–1.92 Å
Volume 393.6 Å³ per formula unit, formation energy -20.22 eV per formula unit

Rb2CrCl4
Space group C2/m (No. 12), 14 atoms in the conventional cell
Cell: a = 7.127 Å, b = 7.126 Å, c = 8.580 Å, β = 114.15 °
Rb ×4 at 0.6374 0.0000 0.2786; neighbours 9 Cl at 3.23–3.57 Å
Cr ×2 at 0.0000 0.0000 0.0000; neighbours 6 Cl at 2.42–2.52 Å
Cl ×4 at 0.7500 0.2500 0.0000; neighbours 2 Cr at 2.52 Å, 4 Rb at 3.33 Å
Cl ×4 at 0.8479 0.0000 0.6911; neighbours 1 Cr at 2.42 Å, 5 Rb at 3.23–3.57 Å
Volume 198.8 Å³ per formula unit, formation energy -13.48 eV per formula unit